## Lowest-energy products of mixtures of solids, 0 K (calculated, from a machine-learned potential)

15 DyCl3 + 4 Lu ⟶ 3 Dy5Cl11 + 4 LuCl3   -9 ± 18 kcal/mol
MnTe + 2 Tl2Te3 ⟶ Te + MnTe2 + 4 TlTe   -4 ± 11 kcal/mol
CeBr3 + Sc: no products of lower energy found


DyCl3 + PCl5: no products of lower energy found
ThBr4 + Zr: no products of lower energy found
Rh2O3 + 3 Ni ⟶ 2 Rh + 3 NiO   -71 ± 4 kcal/mol
PuSe2 + SiSe2: no products of lower energy found
TcCl4 + GdCl3: no products of lower energy found
CoBr2 + SnBr4: no products of lower energy found
GdBr3 + AgBr: no products of lower energy found
3 Tl2Te + 2 Sc ⟶ 6 Tl + Sc2Te3   -113 ± 10 kcal/mol